## Bond lengths by coordination number (computed)

- Cd–Br: neighbours 4, average length, median 2.58 Å, average length, middle 80% 2.56–2.65 Å, crystals 8, example Cs7Cd3Br13
- Cd–Br: neighbours 6, average length, median 2.76 Å, average length, middle 80% 2.74–2.78 Å, crystals 22, example RbCdBr3

| bond | neighbours | average length, median (Å) | average length, middle 80% (Å) | crystals | example |
| --- | --- | --- | --- | --- | --- |
| Cd(II)–Br | 4 | 2.57 | 2.56–2.58 | 4 | Cs2CdBr4 |
| Cd(II)–Br | 6 | 2.76 | 2.73–2.78 | 9 | Rb4CdBr6 |

| bond | neighbours | average length, median (Å) | average length, middle 80% (Å) | crystals | example |
| --- | --- | --- | --- | --- | --- |
| Ga(III)–Cl | 4 | 2.18 | 2.17–2.23 | 9 | KGaCl4 |
| Ga(III)–Cl | 6 | 2.35 | 2.34–2.36 | 16 | K3GaCl6 |

bond	neighbours	average length, median (Å)	average length, middle 80% (Å)	crystals	example
Hg(II)–Te	4	2.80	2.78–2.91	14	ZnHgTe2

{"bond": "Gd–N", "neighbours": "6", "average length, median (Å)": "2.50", "average length, middle 80% (Å)": "2.48–2.57", "crystals": "7", "example": "LaGdN2"}

bond,neighbours,"average length, median (Å)","average length, middle 80% (Å)",crystals,example
Ce(III)–I,6,3.08,3.07–3.08,12,Cs2KCeI6